## Crystal structures (computed, ±1.2 kcal/mol per atom)

Li7Co3Mn2O12
Space group Cm (No. 8), 48 atoms in the conventional cell
Cell: a = 14.949 Å, b = 2.834 Å, c = 10.058 Å, β = 110.56 °
Li ×2 at 0.1691 0.0000 0.3966; neighbours 6 O at 1.94–2.30 Å
Li ×2 at 0.3308 0.5000 0.0843; neighbours 6 O at 1.94–2.25 Å
Li ×2 at 0.4943 0.0000 0.7500; neighbours 6 O at 1.94–2.21 Å
Li ×2 at 0.1686 0.0000 0.9348; neighbours 6 O at 1.89–2.21 Å
Li ×2 at 0.3393 0.5000 0.5695; neighbours 6 O at 1.90–2.27 Å
Li ×2 at 0.4997 0.0000 0.2572; neighbours 6 O at 2.04–2.23 Å
Li ×2 at 0.1637 0.5000 0.1686; neighbours 6 O at 2.03–2.12 Å
Mn ×2 at 0.0025 0.0000 0.0055; neighbours 6 O at 1.76–2.03 Å
Mn ×2 at 0.1678 0.5000 0.6675; neighbours 6 O at 1.87–1.91 Å
Co ×2 at 0.3205 0.0000 0.3105; neighbours 6 O at 1.78–2.35 Å
Co ×2 at 0.0020 0.0000 0.5058; neighbours 6 O at 1.86–1.98 Å
Co ×2 at 0.3332 0.0000 0.8322; neighbours 6 O at 1.90–1.93 Å
O ×2 at 0.2550 0.0000 0.1247; neighbours 1 Co at 1.78 Å, 5 Li at 1.89–2.12 Å
O ×2 at 0.4094 0.5000 0.8018; neighbours 2 Co at 1.91 Å, 1 Mn at 2.03 Å, 3 Li at 2.09–2.20 Å
O ×2 at 0.0837 0.5000 0.4787; neighbours 1 Mn at 1.87 Å, 2 Co at 1.95 Å, 3 Li at 2.14–2.25 Å
O ×2 at 0.2453 0.0000 0.6391; neighbours 2 Mn at 1.91 Å, 1 Co at 1.92 Å, 3 Li at 2.27–2.30 Å
O ×2 at 0.4229 0.5000 0.3156; neighbours 3 Co at 1.86–2.07 Å, 3 Li at 2.04–2.25 Å
O ×2 at 0.0708 0.5000 0.9578; neighbours 2 Mn at 1.90 Å, 4 Li at 2.00–2.11 Å
O ×2 at 0.0935 0.0000 0.7042; neighbours 2 Mn at 1.91 Å, 1 Co at 1.98 Å, 3 Li at 2.19–2.21 Å
O ×2 at 0.2529 0.5000 0.3785; neighbours 4 Li at 1.90–2.06 Å, 2 Co at 2.00 Å
O ×2 at 0.4183 0.0000 0.0237; neighbours 1 Co at 1.90 Å, 2 Mn at 1.95 Å, 3 Li at 2.16–2.23 Å
O ×2 at 0.0716 0.0000 0.1882; neighbours 1 Mn at 1.76 Å, 5 Li at 2.03–2.09 Å
O ×2 at 0.2542 0.5000 0.8602; neighbours 1 Mn at 1.91 Å, 2 Co at 1.93 Å, 3 Li at 2.14–2.21 Å
O ×2 at 0.4308 0.0000 0.5449; neighbours 3 Co at 1.90–2.35 Å, 3 Li at 1.94–2.04 Å
Volume 199.5 Å³ per formula unit, formation energy -1051 kcal/mol

---

SmRu3Si2
Space group P6/mmm (No. 191), 6 atoms in the conventional cell
Cell: a = 5.551 Å, c = 3.604 Å
Sm ×1 at 0.0000 0.0000 0.0000; neighbours 6 Si at 3.20 Å, 12 Ru at 3.31 Å, 2 Sm at 3.60 Å
Si ×2 at 0.6667 0.3333 0.0000; neighbours 6 Ru at 2.41 Å, 3 Sm at 3.20 Å
Ru ×3 at 0.5000 0.5000 0.5000; neighbours 4 Si at 2.41 Å, 6 Ru at 2.78–3.60 Å, 4 Sm at 3.31 Å
Volume 96.2 Å³ per formula unit, formation energy -86 kcal/mol

---

Na10ScNb7Si12O48
Space group P1 (No. 1), 234 atoms in the conventional cell
Cell: a = 8.925 Å, b = 15.436 Å, c = 21.924 Å, α = 89.97 °, β = 89.99 °, γ = 90.00 °
Na: neighbours 6 to 8 O at 2.30–3.05 Å
Sc: neighbours 6 O at 2.02–2.15 Å
Nb: neighbours 6 O at 1.86–2.07 Å
Si: neighbours 4 O at 1.59–1.66 Å
O: neighbours 1 Si at 1.59–1.66 Å, 0 to 1 Nb at 1.86–2.07 Å, 0 to 3 Na at 2.30–3.05 Å, 0 to 1 Sc at 2.02–2.15 Å
Volume 1006.8 Å³ per formula unit, formation energy -5245 kcal/mol

---

HoB3O6
Space group Pnma (No. 62), 160 atoms in the conventional cell
Cell: a = 15.830 Å, b = 7.362 Å, c = 12.162 Å
Ho ×4 at 0.1718 0.7500 0.4341; neighbours 9 O at 2.25–2.98 Å
Ho ×4 at 0.6278 0.2500 0.2674; neighbours 11 O at 2.26–3.22 Å
Ho ×4 at 0.1211 0.2500 0.5087; neighbours 8 O at 2.25–2.80 Å
Ho ×4 at 0.0480 0.7500 0.0895; neighbours 10 O at 2.30–3.00 Å
B ×8 at 0.2581 0.0688 0.6286; neighbours 4 O at 1.44–1.51 Å
B ×8 at 0.1526 0.0777 0.9831; neighbours 4 O at 1.46 Å
B ×8 at 0.1100 0.9233 0.6436; neighbours 4 O at 1.45–1.51 Å
B ×8 at 0.2176 0.5704 0.8147; neighbours 4 O at 1.43–1.52 Å
B ×8 at 0.0315 0.9399 0.3220; neighbours 4 O at 1.44–1.52 Å
B ×8 at 0.4429 0.4262 0.3460; neighbours 4 O at 1.45–1.50 Å
O ×8 at 0.5488 0.0656 0.8769; neighbours 2 B at 1.44 Å, 1 Ho at 2.26 Å
O ×8 at 0.2229 0.0205 0.2306; neighbours 2 B at 1.44 Å, 1 Ho at 2.26 Å
O ×4 at 0.7543 0.2500 0.1432; neighbours 2 B at 1.49 Å, 2 Ho at 2.51–2.80 Å
O ×8 at 0.7819 0.9348 0.1008; neighbours 2 B at 1.43–1.46 Å, 1 Ho at 2.25 Å
O ×8 at 0.6293 0.5746 0.7344; neighbours 3 B at 1.50–1.52 Å
O ×8 at 0.1640 0.5659 0.0646; neighbours 2 B at 1.46 Å, 2 Ho at 2.30–3.15 Å
O ×8 at 0.1855 0.9659 0.5773; neighbours 2 B at 1.48–1.51 Å, 2 Ho at 2.37–2.47 Å
O ×8 at 0.5694 0.4402 0.5684; neighbours 2 B at 1.45–1.46 Å, 2 Ho at 2.34–3.00 Å
O ×8 at 0.5218 0.4756 0.2904; neighbours 2 B at 1.47–1.51 Å, 2 Ho at 2.38–2.53 Å
O ×4 at 0.0489 0.7500 0.8990; neighbours 2 B at 1.45 Å, 2 Ho at 2.32–3.22 Å
O ×4 at 0.1590 0.2500 0.0418; neighbours 2 B at 1.46 Å, 2 Ho at 2.37–2.98 Å
O ×8 at 0.4037 0.5402 0.8786; neighbours 1 B at 1.44 Å, 3 Ho at 2.25–2.54 Å
O ×4 at 0.4221 0.2500 0.1055; neighbours 2 B at 1.45 Å, 1 Ho at 2.56 Å
O ×4 at 0.4349 0.2500 0.8016; neighbours 2 B at 1.52 Å, 2 Ho at 2.33–2.59 Å
O ×4 at 0.7756 0.7500 0.3605; neighbours 2 B at 1.44 Å, 1 Ho at 2.28 Å
Volume 88.6 Å³ per formula unit, formation energy -720 kcal/mol

---

Fe2OF3
Space group Cmmm (No. 65), 48 atoms in the conventional cell
Cell: a = 6.128 Å, b = 13.051 Å, c = 6.808 Å
Fe ×4 at 0.2256 0.0000 0.0000; neighbours 2 O at 1.89 Å, 4 F at 1.99–2.10 Å
Fe ×2 at 0.5000 0.0000 0.5000; neighbours 2 O at 2.07 Å, 4 F at 2.09 Å
Fe ×2 at 0.5000 0.5000 0.5000; neighbours 6 F at 1.94–2.08 Å
Fe ×4 at 0.0000 0.7541 0.0000; neighbours 1 O at 1.92 Å, 5 F at 2.07 Å
Fe ×4 at 0.2500 0.7500 0.5000; neighbours 2 O at 1.94 Å, 4 F at 2.00–2.03 Å
O ×4 at 0.0000 0.9015 0.0000; neighbours 3 Fe at 1.89–1.92 Å
O ×4 at 0.5000 0.8416 0.5000; neighbours 3 Fe at 1.94–2.07 Å
F ×4 at 0.5000 0.9043 0.0000; neighbours 3 Fe at 2.07–2.10 Å
F ×8 at 0.2492 0.0000 0.2920; neighbours 3 Fe at 1.99–2.09 Å
F ×8 at 0.2500 0.7500 0.2067; neighbours 3 Fe at 2.00–2.08 Å
F ×4 at 0.0000 0.8516 0.5000; neighbours 3 Fe at 1.94–2.03 Å
Volume 68.1 Å³ per formula unit, formation energy -308 kcal/mol

---

La3Ga5TaO14
Space group C2 (No. 5), 46 atoms in the conventional cell
Cell: a = 14.307 Å, b = 8.146 Å, c = 5.185 Å, β = 91.01 °
La ×2 at 0.0000 0.4196 0.5000; neighbours 8 O at 2.40–2.86 Å
La ×4 at 0.7862 0.7859 0.5123; neighbours 8 O at 2.41–2.98 Å
Ta ×2 at 0.5000 0.5061 0.5000; neighbours 6 O at 1.99–2.13 Å
Ga ×4 at 0.8363 0.4974 0.0322; neighbours 4 O at 1.81–1.85 Å
Ga ×2 at 0.0000 0.7556 0.0000; neighbours 4 O at 1.84 Å
Ga ×4 at 0.6232 0.6105 0.0034; neighbours 4 O at 1.85–1.89 Å
O ×4 at 0.6134 0.4703 0.7195; neighbours 1 Ga at 1.87 Å, 1 Ta at 1.99 Å, 1 La at 2.41 Å
O ×4 at 0.9573 0.1831 0.7459; neighbours 1 Ga at 1.85 Å, 1 Ta at 2.03 Å, 1 La at 2.40 Å
O ×4 at 0.5764 0.3653 0.2302; neighbours 1 Ga at 1.84 Å, 1 Ta at 2.13 Å, 1 La at 2.44 Å
O ×4 at 0.8341 0.5017 0.6837; neighbours 1 Ga at 1.81 Å, 3 La at 2.57–2.66 Å
O ×4 at 0.5700 0.1154 0.7997; neighbours 2 Ga at 1.85 Å, 2 La at 2.43–2.98 Å
O ×4 at 0.6534 0.7971 0.8047; neighbours 2 Ga at 1.84–1.89 Å, 2 La at 2.45–2.86 Å
O ×4 at 0.7328 0.5809 0.1949; neighbours 2 Ga at 1.85 Å, 2 La at 2.46–2.86 Å
Volume 302.1 Å³ per formula unit, formation energy -1520 kcal/mol

---

Ni6SiGe
Space group P4/mmm (No. 123), 8 atoms in the conventional cell
Cell: a = 3.519 Å, c = 7.035 Å
Si ×1 at 0.5000 0.5000 0.5000; neighbours 12 Ni at 2.46–2.49 Å
Ni ×1 at 0.0000 0.0000 0.0000; neighbours 4 Ge at 2.49 Å, 8 Ni at 2.52 Å
Ni ×1 at 0.0000 0.0000 0.5000; neighbours 8 Ni at 2.46 Å, 4 Si at 2.49 Å
Ni ×4 at 0.0000 0.5000 0.2559; neighbours 8 Ni at 2.46–2.52 Å, 2 Si at 2.46 Å, 2 Ge at 2.52 Å
Ge ×1 at 0.5000 0.5000 0.0000; neighbours 12 Ni at 2.49–2.52 Å
Volume 87.1 Å³ per formula unit, formation energy -72 kcal/mol

---

Tb3SiBr3
Space group I4_132 (No. 214), 56 atoms in the conventional cell
Cell: a = 11.473 Å
Tb ×24 at 0.8854 0.1354 0.1250; neighbours 2 Si at 2.75 Å, 4 Br at 2.97–3.00 Å
Si ×8 at 0.8750 0.6250 0.3750; neighbours 6 Tb at 2.75 Å
Br ×24 at 0.6169 0.6331 0.1250; neighbours 4 Tb at 2.97–3.00 Å
Volume 188.8 Å³ per formula unit, formation energy -250 kcal/mol